Crystal structure (calculated, from a machine-learned potential, ±0.03 eV/atom)

Li4CrFe3Sn2P6O24
Space group P1 (No. 1), 40 atoms in the conventional cell
Cell: a = 8.328 Å, b = 8.330 Å, c = 9.088 Å, α = 90.49 °, β = 116.42 °, γ = 119.95 °
Li ×1 at 0.0472 0.6983 0.1310; neighbours 4 O at 1.94–2.08 Å
Li ×1 at 0.9235 0.2850 0.8287; neighbours 4 O at 1.88–2.14 Å
Li ×1 at 0.5660 0.6564 0.8466; neighbours 4 O at 1.89–2.04 Å
Li ×1 at 0.1819 0.9008 0.8329; neighbours 4 O at 1.87–2.24 Å
Cr ×1 at 0.7068 0.8555 0.5526; neighbours 6 O at 1.94–2.02 Å
Fe ×1 at 0.3115 0.1506 0.4685; neighbours 6 O at 1.87–2.21 Å
Fe ×1 at 0.6550 0.3214 0.0077; neighbours 6 O at 2.03–2.46 Å
Fe ×1 at 0.3101 0.6506 0.9617; neighbours 6 O at 2.05–2.16 Å
Sn ×1 at 0.0623 0.0596 0.0678; neighbours 4 O at 2.13–2.71 Å
Sn ×1 at 0.9306 0.4595 0.4147; neighbours 3 O at 2.17–2.20 Å
P ×1 at 0.7972 0.7557 0.2454; neighbours 4 O at 1.50–1.58 Å
P ×1 at 0.1935 0.2388 0.7428; neighbours 4 O at 1.51–1.55 Å
P ×1 at 0.7944 0.5530 0.7498; neighbours 4 O at 1.51–1.56 Å
P ×1 at 0.4996 0.9544 0.7410; neighbours 4 O at 1.52–1.55 Å
P ×1 at 0.4875 0.0372 0.2502; neighbours 4 O at 1.50–1.56 Å
P ×1 at 0.2179 0.4571 0.2533; neighbours 4 O at 1.49–1.57 Å
O ×1 at 0.6884 0.1592 0.8703; neighbours 1 P at 1.55 Å, 1 Li at 1.92 Å, 1 Fe at 2.03 Å
O ×1 at 0.3248 0.1777 0.8821; neighbours 1 P at 1.55 Å, 1 Li at 1.92 Å, 1 Fe at 2.05 Å
O ×1 at 0.3833 0.1385 0.2775; neighbours 1 P at 1.56 Å, 1 Fe at 2.09 Å, 1 Sn at 2.21 Å
O ×1 at 0.7597 0.5628 0.9036; neighbours 1 P at 1.56 Å, 2 Li at 2.00–2.03 Å, 1 Fe at 2.17 Å
O ×1 at 0.5950 0.9937 0.4113; neighbours 1 P at 1.50 Å, 1 Cr at 1.97 Å
O ×1 at 0.6602 0.1851 0.2103; neighbours 1 P at 1.56 Å, 1 Fe at 2.17 Å, 1 Sn at 2.19 Å
O ×1 at 0.1451 0.2538 0.2820; neighbours 1 P at 1.56 Å, 1 Sn at 2.13 Å, 1 Fe at 2.16 Å
O ×1 at 0.0410 0.4923 0.2305; neighbours 1 P at 1.57 Å, 1 Li at 1.94 Å, 1 Sn at 2.20 Å, 1 Fe at 2.46 Å
O ×1 at 0.1841 0.1925 0.5764; neighbours 1 P at 1.52 Å, 1 Fe at 1.87 Å
O ×1 at 0.7492 0.5463 0.2191; neighbours 1 P at 1.57 Å, 1 Sn at 2.17 Å, 1 Fe at 2.22 Å
O ×1 at 0.9608 0.1212 0.7102; neighbours 1 P at 1.55 Å, 1 Li at 1.95 Å, 1 Cr at 2.00 Å
O ×1 at 0.5909 0.3867 0.5936; neighbours 1 P at 1.51 Å, 1 Fe at 1.90 Å
O ×1 at 0.4329 0.6084 0.4050; neighbours 1 P at 1.49 Å, 1 Cr at 1.94 Å
O ×1 at 0.0218 0.8862 0.2570; neighbours 1 P at 1.58 Å, 1 Li at 2.08 Å, 1 Fe at 2.21 Å, 1 Sn at 2.29 Å
O ×1 at 0.2897 0.4535 0.8006; neighbours 1 P at 1.51 Å, 1 Li at 1.89 Å, 1 Fe at 2.08 Å
O ×1 at 0.8157 0.8204 0.4097; neighbours 1 P at 1.50 Å, 1 Cr at 1.98 Å
O ×1 at 0.9792 0.5276 0.8025; neighbours 1 P at 1.52 Å, 1 Li at 1.88 Å, 1 Fe at 2.08 Å
O ×1 at 0.8623 0.7491 0.7106; neighbours 1 P at 1.54 Å, 1 Li at 1.98 Å, 1 Cr at 2.01 Å
O ×1 at 0.3576 0.8372 0.8115; neighbours 1 P at 1.52 Å, 1 Li at 1.87 Å, 1 Fe at 2.08 Å
O ×1 at 0.3602 0.9699 0.5699; neighbours 1 P at 1.53 Å, 1 Fe at 1.89 Å
O ×1 at 0.2062 0.4347 0.0809; neighbours 1 P at 1.53 Å, 1 Fe at 2.11 Å, 1 Li at 2.14 Å, 1 Sn at 2.71 Å
O ×1 at 0.5976 0.8501 0.7122; neighbours 1 P at 1.54 Å, 1 Li at 2.02 Å, 1 Cr at 2.02 Å
O ×1 at 0.6342 0.7625 0.0845; neighbours 1 P at 1.52 Å, 1 Li at 2.04 Å, 1 Fe at 2.05 Å
O ×1 at 0.2980 0.8569 0.0942; neighbours 1 P at 1.54 Å, 2 Li at 2.02–2.24 Å, 1 Fe at 2.16 Å
Volume 467.1 Å³ per formula unit, formation energy −2.331 eV/atom